# Relaxed crystal structures (computed, machine-learned potential, ±3 kJ/mol per atom)

MgCu2Mn2O8
Space group P2_1/c (No. 14), 52 atoms in the conventional cell
Cell: a = 6.355 Å, b = 8.171 Å, c = 11.501 Å, β = 90.02 °
Mg ×4 at 0.1144 0.8356 0.4527
Mn ×4 at 0.0980 0.5353 0.6553
Mn ×4 at 0.6126 0.9121 0.3682
Cu ×4 at 0.7557 0.8138 0.6267
Cu ×4 at 0.3881 0.9392 0.8680
O ×4 at 0.0319 0.7734 0.1061
O ×4 at 0.6763 0.9800 0.9110
O ×4 at 0.1889 0.4259 0.0274
O ×4 at 0.0905 0.8926 0.8789
O ×4 at 0.5213 0.1018 0.3545
O ×4 at 0.3242 0.1331 0.7736
O ×4 at 0.8724 0.4634 0.2015
O ×4 at 0.4231 0.7151 0.9201
Volume 149.3 Å³ per formula unit, formation energy -1796 kJ/mol

---

MgCu2Mn4O8
Space group P1 (No. 1), 15 atoms in the conventional cell
Cell: a = 5.765 Å, b = 5.959 Å, c = 6.030 Å, α = 66.48 °, β = 61.57 °, γ = 66.76 °
Mg ×1 at 0.8797 0.3982 0.9086
Mn ×1 at 0.0129 0.8872 0.9460
Mn ×1 at 0.3902 0.3643 0.8938
Mn ×1 at 0.3415 0.8935 0.3385
Mn ×1 at 0.3857 0.3719 0.3904
Cu ×1 at 0.6086 0.8790 0.6790
Cu ×1 at 0.8828 0.3791 0.3956
O ×1 at 0.1604 0.6065 0.7068
O ×1 at 0.6403 0.5595 0.7119
O ×1 at 0.5880 0.2065 0.6147
O ×1 at 0.6370 0.5796 0.1996
O ×1 at 0.1311 0.1626 0.5875
O ×1 at 0.1519 0.1394 0.0713
O ×1 at 0.1821 0.5468 0.1632
O ×1 at 0.6222 0.1406 0.0910
Volume 161.6 Å³ per formula unit, formation energy -2586 kJ/mol

---

MgCu3Mn4O12
Space group Im-3 (No. 204), 40 atoms in the conventional cell
Cell: a = 7.141 Å
Mg ×2 at 0.5000 0.5000 0.5000
Mn ×8 at 0.7500 0.7500 0.7500
Cu ×6 at 0.5000 0.0000 0.5000
O ×24 at 0.2990 0.0000 0.8206
Volume 182.1 Å³ per formula unit, formation energy -3130 kJ/mol

---

MgCuMn3O8
Space group Cm (No. 8), 26 atoms in the conventional cell
Cell: a = 9.927 Å, b = 5.704 Å, c = 5.724 Å, β = 121.43 °
Mg ×2 at 0.6152 0.5000 0.3731
Mn ×4 at 0.7489 0.2450 0.9978
Mn ×2 at 0.5017 0.0000 0.9939
Cu ×2 at 0.9989 0.5000 0.5003
O ×2 at 0.7259 0.0000 0.2017
O ×4 at 0.5280 0.2239 0.7841
O ×2 at 0.7669 0.0000 0.8079
O ×4 at 0.9774 0.7258 0.2225
O ×2 at 0.7392 0.5000 0.2040
O ×2 at 0.7687 0.5000 0.7854
Volume 138.3 Å³ per formula unit, formation energy -2310 kJ/mol

---

MgCuMn4O8
Space group P-1 (No. 2), 14 atoms in the conventional cell
Cell: a = 5.800 Å, b = 5.882 Å, c = 5.964 Å, α = 118.81 °, β = 90.88 °, γ = 116.82 °
Mg ×1 at 0.5000 0.5000 0.5000
Mn ×1 at 0.5000 0.0000 0.5000
Mn ×1 at 0.0000 0.0000 0.0000
Mn ×1 at 0.5000 0.5000 0.0000
Mn ×1 at 0.5000 0.0000 0.0000
Cu ×1 at 0.0000 0.5000 0.0000
O ×2 at 0.7139 0.4430 0.1957
O ×2 at 0.2960 0.0411 0.2449
O ×2 at 0.2700 0.5052 0.2236
O ×2 at 0.7032 0.9388 0.2003
Volume 151.9 Å³ per formula unit, formation energy -2618 kJ/mol

---

MgCu2Mn4O8
Space group C2/m (No. 12), 30 atoms in the conventional cell
Cell: a = 10.682 Å, b = 5.751 Å, c = 6.577 Å, β = 127.51 °
Mg ×2 at 0.5000 0.5000 0.5000
Mn ×4 at 0.2213 0.0000 0.4483
Mn ×2 at 0.5000 0.0000 0.0000
Mn ×2 at 0.5000 0.0000 0.5000
Cu ×4 at 0.7500 0.7500 0.0000
O ×8 at 0.4516 0.7682 0.6598
O ×4 at 0.7479 0.0000 0.2037
O ×4 at 0.7825 0.5000 0.2174
Volume 160.3 Å³ per formula unit, formation energy -2530 kJ/mol